# Crystal structures of Na3DyCl6 (computed, ±7 meV/atom)

A) Fm-3m, 287.1 Å³ per formula unit, energy above the lowest 157 meV/atom; a = 10.472 Å
   Na (0.750, 0.750, 0.750): no near neighbours
   Na (0.000, 0.000, 0.500): 6 Cl at 2.64 Å
   Dy (0.500, 0.000, 0.500): 6 Cl at 2.60 Å
   Cl (0.748, 0.000, 0.500): 1 Dy at 2.60 Å, 1 Na at 2.64 Å
B) P2_1/c, 245.9 Å³ per formula unit, energy above the lowest 0 meV/atom; a = 6.763 Å, b = 7.219 Å, c = 12.027 Å, β = 123.1 °
   Na (0.288, 0.080, 0.260): 7 Cl at 2.78–3.44 Å
   Na (0.500, 0.000, 0.000): 6 Cl at 2.69–2.84 Å
   Dy (0.000, 0.000, 0.500): 6 Cl at 2.62–2.65 Å
   Cl (0.097, 0.433, 0.241): 1 Dy at 2.65 Å, 3 Na at 2.80–2.84 Å
   Cl (0.615, 0.820, 0.434): 1 Dy at 2.62 Å, 4 Na at 2.69–3.44 Å
   Cl (0.252, 0.693, 0.581): 1 Dy at 2.64 Å, 3 Na at 2.74–3.08 Å

---

# Crystal structures of Na3ErCl6 (±1.5 kcal/mol)

a) P2_1/c, 243.7 Å³ per formula unit, energy above the lowest 0.0 kcal/mol; a = 6.746 Å, b = 7.198 Å, c = 11.995 Å, β = 123.2 °
   Na (0.500, 0.000, 0.500): 6 Cl at 2.69–2.84 Å
   Na (0.289, 0.081, 0.760): 7 Cl at 2.78–3.44 Å
   Er (0.000, 0.000, 0.000): 6 Cl at 2.59–2.62 Å
   Cl (0.904, 0.935, 0.760): 1 Er at 2.62 Å, 3 Na at 2.81–2.84 Å
   Cl (0.618, 0.820, 0.934): 1 Er at 2.59 Å, 4 Na at 2.69–3.44 Å
   Cl (0.250, 0.695, 0.081): 1 Er at 2.61 Å, 3 Na at 2.74–3.07 Å

b) Fm-3m, 283.6 Å³ per formula unit, energy above the lowest 35.4 kcal/mol; a = 10.429 Å
   Na (0.750, 0.750, 0.750): no near neighbours
   Na (0.500, 0.000, 0.000): 6 Cl at 2.64 Å
   Er (0.500, 0.000, 0.500): 6 Cl at 2.58 Å
   Cl (0.247, 0.000, 0.000): 1 Er at 2.58 Å, 1 Na at 2.64 Å

---

# Crystal structures of Na3ErTi2Nb2O12 (±7 meV/atom)

A) Pmc2_1, 225.6 Å³ per formula unit, relative energy 0 meV/atom
   Na: 9 O at 2.30–3.01 Å
   Er: 9 O at 2.29–3.17 Å
   Ti: 6 O at 1.83–2.19 Å
   Nb: 6 O at 1.87–2.10 Å
   O: 0 to 2 Ti at 1.83–2.19 Å, 0 to 3 Er at 2.29–3.17 Å, 0 to 2 Nb at 1.87–2.10 Å, 0 to 3 Na at 2.30–3.01 Å

B) P1, 225.1 Å³ per formula unit, relative energy 6 meV/atom
   Na: 9 to 10 O at 2.27–3.05 Å
   Er: 8 O at 2.27–2.44 Å
   Ti: 6 O at 1.81–2.14 Å
   Nb: 6 O at 1.84–2.16 Å
   O: 1 Ti at 1.81–2.14 Å, 1 Nb at 1.84–2.16 Å, 1 to 4 Na at 2.27–3.05 Å, 0 to 1 Er at 2.27–2.44 Å

---

# Crystal structures of Na3EuTi2Nb2O12

1) P1, 228.4 Å³ per formula unit, relative energy 8 meV/atom
   Na: 9 to 10 O at 2.28–3.04 Å
   Eu: 10 O at 2.33–3.17 Å
   Ti: 6 O at 1.80–2.16 Å
   Nb: 6 O at 1.84–2.17 Å
   O: 1 Ti at 1.80–2.16 Å, 1 Nb at 1.84–2.17 Å, 1 to 4 Na at 2.28–3.04 Å, 0 to 2 Eu at 2.33–3.17 Å
2) Pmc2_1, 228.1 Å³ per formula unit, relative energy 0 meV/atom
   Na: 9 O at 2.32–3.03 Å
   Eu: 12 O at 2.36–3.27 Å
   Ti: 6 O at 1.83–2.15 Å
   Nb: 6 O at 1.87–2.11 Å
   O: 0 to 2 Ti at 1.83–2.15 Å, 0 to 4 Eu at 2.36–3.27 Å, 0 to 2 Nb at 1.87–2.11 Å, 0 to 3 Na at 2.32–3.03 Å

---

# Crystal structures of Na3Fe

1) P6_3/mmc, 110.9 Å³ per formula unit, energy above the lowest 0 meV/atom
   Na: 8 Na at 3.24–3.58 Å, 4 Fe at 3.33–3.41 Å
   Fe: 12 Na at 3.33–3.41 Å
2) Pm-3m, 110.4 Å³ per formula unit, energy above the lowest 11 meV/atom
   Na: 8 Na at 3.39 Å, 4 Fe at 3.39 Å
   Fe: 12 Na at 3.39 Å

---

# Crystal structures of Na3FeC6O17

a) P-1, 358.6 Å³ per formula unit, energy above the lowest 0 meV/atom; a = 10.888 Å, b = 10.932 Å, c = 13.753 Å, α = 72.1 °, β = 72.7 °, γ = 70.7 °
   Na: 5 to 7 O at 2.23–3.04 Å
   Fe: 6 O at 1.97–2.06 Å
   C: 2 O at 1.22–1.29 Å, 1 C at 1.55 Å
   O: 0 to 2 O at 1.20–1.27 Å, 0 to 2 Na at 2.23–3.04 Å, 0 to 1 C at 1.22–1.29 Å, 0 to 1 Fe at 1.97–2.06 Å

b) C2/c, 361.4 Å³ per formula unit, energy above the lowest 93 meV/atom; a = 17.524 Å, b = 12.631 Å, c = 14.186 Å, β = 113.0 °
   Na: 5 to 8 O at 2.29–2.86 Å
   Fe: 6 O at 1.95–2.04 Å
   C: 2 O at 1.22–1.29 Å, 1 C at 1.55 Å
   O: 0 to 2 O at 1.20–1.27 Å, 0 to 2 Na at 2.29–2.86 Å, 0 to 1 C at 1.22–1.29 Å, 0 to 1 Fe at 1.95–2.04 Å